## Crystal structures (computed, machine-learned potential, ±0.05 eV per atom)

LiEuW2O8
Space group P2/c (No. 13), 24 atoms in the conventional cell
Cell: a = 4.979 Å, b = 5.832 Å, c = 10.878 Å, β = 112.10 °
Li ×2 at 0.0000 0.7692 0.2500
Eu ×2 at 0.5000 0.2981 0.2500
W ×4 at 0.2664 0.8199 0.0199
O ×4 at 0.1365 0.8899 0.5933
O ×4 at 0.2943 0.3772 0.4007
O ×4 at 0.3606 0.9262 0.3845
O ×4 at 0.2225 0.6354 0.1403
Volume 146.3 Å³ per formula unit, formation energy -31.30 eV per formula unit

LiEuP
Space group Pnma (No. 62), 12 atoms in the conventional cell
Cell: a = 7.317 Å, b = 4.327 Å, c = 7.806 Å
Li ×4 at 0.6504 0.7500 0.9305
Eu ×4 at 0.5111 0.7500 0.2997
P ×4 at 0.7762 0.7500 0.5976
Volume 61.8 Å³ per formula unit, formation energy -3.41 eV per formula unit